Crystal structures (computed, from a machine-learned potential, ±3 kJ/mol per atom)

BaCuSi2O6
Space group I4_1/acd (No. 142), 160 atoms in the conventional cell, origin choice 2
Cell: a = 9.937 Å, c = 22.323 Å
Ba ×16 at 0.7637 0.0000 0.2500; neighbours 10 O at 2.65–3.26 Å
Cu ×16 at 0.5000 0.7500 0.0642; neighbours 4 O at 1.92–1.94 Å
Si ×32 at 0.7241 0.7514 0.8754; neighbours 4 O at 1.60–1.64 Å
O ×32 at 0.0358 0.0579 0.1850; neighbours 1 Si at 1.61 Å, 1 Cu at 1.94 Å, 2 Ba at 2.75–3.12 Å
O ×32 at 0.1907 0.2834 0.1836; neighbours 1 Si at 1.60 Å, 1 Cu at 1.92 Å, 2 Ba at 2.65–3.26 Å
O ×32 at 0.1277 0.8766 0.1071; neighbours 2 Si at 1.64 Å, 1 Ba at 2.89 Å
Volume 137.8 Å³ per formula unit, formation energy -2729 kJ/mol

BaCuSm2O5
Space group Pnma (No. 62), 36 atoms in the conventional cell
Cell: a = 12.340 Å, b = 5.731 Å, c = 7.220 Å
Ba ×4 at 0.4060 0.2500 0.5704; neighbours 11 O at 2.61–3.27 Å
Sm ×4 at 0.5740 0.2500 0.1045; neighbours 7 O at 2.32–2.42 Å
Sm ×4 at 0.7885 0.2500 0.3848; neighbours 7 O at 2.35–2.38 Å
Cu ×4 at 0.1598 0.2500 0.7862; neighbours 5 O at 1.98–2.23 Å
O ×4 at 0.5992 0.2500 0.4235; neighbours 1 Cu at 2.23 Å, 2 Sm at 2.32–2.35 Å, 3 Ba at 2.61–2.87 Å
O ×8 at 0.2729 0.0069 0.8521; neighbours 1 Cu at 2.03 Å, 3 Sm at 2.36–2.42 Å, 2 Ba at 2.96–3.09 Å
O ×8 at 0.0665 0.4904 0.6692; neighbours 1 Cu at 1.98 Å, 3 Sm at 2.33–2.41 Å, 2 Ba at 3.06–3.27 Å
Volume 127.6 Å³ per formula unit, formation energy -2590 kJ/mol

Ba10Cu15Sm5O33
Space group P-1 (No. 2), 63 atoms in the conventional cell
Cell: a = 5.479 Å, b = 12.930 Å, c = 13.912 Å, α = 114.56 °, β = 100.07 °, γ = 90.54 °
Ba ×2 at 0.1470 0.1897 0.2716; neighbours 9 O at 2.71–2.96 Å
Ba ×2 at 0.3447 0.1917 0.6741; neighbours 9 O at 2.69–2.93 Å
Ba ×2 at 0.5366 0.1822 0.0727; neighbours 10 O at 2.75–3.00 Å
Ba ×2 at 0.7318 0.1911 0.4791; neighbours 9 O at 2.69–2.93 Å
Ba ×2 at 0.9286 0.1898 0.8802; neighbours 9 O at 2.71–2.98 Å
Sm ×2 at 0.2000 0.4995 0.3998; neighbours 8 O at 2.40–2.44 Å
Sm ×2 at 0.4002 0.5023 0.8011; neighbours 8 O at 2.40–2.46 Å
Sm ×1 at 0.0000 0.5000 0.0000; neighbours 8 O at 2.40–2.44 Å
Cu ×2 at 0.0708 0.3538 0.1415; neighbours 5 O at 1.93–2.27 Å
Cu ×2 at 0.6739 0.3552 0.3424; neighbours 5 O at 1.93–2.37 Å
Cu ×2 at 0.2694 0.3565 0.5420; neighbours 5 O at 1.93–2.39 Å
Cu ×2 at 0.8731 0.3569 0.7435; neighbours 5 O at 1.93–2.39 Å
Cu ×2 at 0.4683 0.3556 0.9417; neighbours 5 O at 1.93–2.38 Å
Cu ×1 at 0.0000 0.0000 0.0000; neighbours 4 O at 1.87–1.90 Å
Cu ×2 at 0.5794 1.0000 0.1934; neighbours 3 O at 1.82–1.89 Å
Cu ×2 at 0.2124 0.9999 0.4053; neighbours 3 O at 1.81–1.87 Å
O ×2 at 0.3768 0.3739 0.2501; neighbours 2 Cu at 1.97 Å, 2 Sm at 2.40 Å, 2 Ba at 2.83–2.95 Å
O ×2 at 0.9756 0.3762 0.4507; neighbours 2 Cu at 1.96 Å, 2 Sm at 2.40 Å, 2 Ba at 2.93–2.96 Å
O ×2 at 0.5743 0.3730 0.6493; neighbours 2 Cu at 1.98 Å, 2 Sm at 2.43 Å, 2 Ba at 2.82 Å
O ×2 at 0.1756 0.3777 0.8507; neighbours 2 Cu at 1.96 Å, 2 Sm at 2.40 Å, 2 Ba at 2.93–2.98 Å
O ×2 at 0.7724 0.3726 0.0485; neighbours 2 Cu at 1.97 Å, 2 Sm at 2.41–2.43 Å, 2 Ba at 2.82–2.94 Å
O ×2 at 0.8766 0.3759 0.2504; neighbours 2 Cu at 1.93 Å, 2 Sm at 2.43 Å, 2 Ba at 2.93–3.00 Å
O ×2 at 0.4762 0.3755 0.4504; neighbours 2 Cu at 1.93 Å, 2 Sm at 2.44 Å, 2 Ba at 2.91–2.93 Å
O ×2 at 0.0749 0.3760 0.6503; neighbours 2 Cu at 1.93 Å, 2 Sm at 2.44–2.46 Å, 2 Ba at 2.92 Å
O ×2 at 0.6742 0.3757 0.8501; neighbours 2 Cu at 1.93 Å, 2 Sm at 2.44 Å, 2 Ba at 2.91–2.93 Å
O ×2 at 0.2739 0.3760 0.0503; neighbours 2 Cu at 1.93 Å, 2 Sm at 2.43 Å, 2 Ba at 2.93–3.00 Å
O ×2 at 0.0324 0.1599 0.0640; neighbours 2 Cu at 1.87–2.27 Å, 4 Ba at 2.71–2.75 Å
O ×2 at 0.6586 0.1530 0.2695; neighbours 2 Cu at 1.82–2.37 Å, 4 Ba at 2.70–2.88 Å
O ×2 at 0.2031 0.1528 0.4535; neighbours 2 Cu at 1.81–2.39 Å, 4 Ba at 2.69–2.87 Å
O ×2 at 0.8581 0.1531 0.6688; neighbours 2 Cu at 1.81–2.39 Å, 4 Ba at 2.69–2.87 Å
O ×2 at 0.4019 0.1529 0.8526; neighbours 2 Cu at 1.82–2.38 Å, 4 Ba at 2.70–2.88 Å
O ×2 at 0.2868 0.9997 0.0988; neighbours 2 Cu at 1.89 Å, 4 Ba at 2.85–2.90 Å
O ×1 at 0.5000 0.0000 0.5000; neighbours 2 Cu at 1.87 Å, 4 Ba at 2.91 Å
Volume 878.9 Å³ per formula unit, formation energy -12908 kJ/mol

Ba4Cu2Sm2O9
Space group P-4n2 (No. 118), 34 atoms in the conventional cell
Cell: a = 11.842 Å, c = 3.831 Å
Ba ×8 at 0.1716 0.1109 0.2531; neighbours 7 O at 2.60–2.89 Å
Sm ×4 at 0.3872 0.8872 0.2500; neighbours 7 O at 2.24–2.46 Å
Cu ×4 at 0.4006 0.0994 0.7500; neighbours 4 O at 1.92–1.99 Å
O ×8 at 0.9728 0.7102 0.2492; neighbours 1 Cu at 1.99 Å, 2 Sm at 2.45 Å, 3 Ba at 2.72–2.89 Å
O ×4 at 0.2463 0.2537 0.7500; neighbours 1 Sm at 2.24 Å, 4 Ba at 2.70–2.71 Å
O ×4 at 0.5896 0.9104 0.2500; neighbours 2 Cu at 1.92 Å, 2 Sm at 2.41 Å, 2 Ba at 2.84 Å
O ×2 at 0.0000 0.0000 0.5000; neighbours 4 Ba at 2.60 Å
Volume 268.6 Å³ per formula unit, formation energy -4461 kJ/mol

Ba2Cu3SmO6
Space group P4/mmm (No. 123), 12 atoms in the conventional cell
Cell: a = 3.865 Å, c = 11.803 Å
Ba ×2 at 0.5000 0.5000 0.1940; neighbours 8 O at 2.77–2.89 Å
Sm ×1 at 0.5000 0.5000 0.5000; neighbours 8 O at 2.43 Å
Cu ×2 at 0.0000 0.0000 0.3578; neighbours 5 O at 1.94–2.42 Å
Cu ×1 at 0.0000 0.0000 0.0000; neighbours 2 O at 1.81 Å
O ×4 at 0.5000 0.0000 0.3755; neighbours 2 Cu at 1.94 Å, 2 Sm at 2.43 Å, 2 Ba at 2.89 Å
O ×2 at 0.0000 0.0000 0.1531; neighbours 2 Cu at 1.81–2.42 Å, 4 Ba at 2.77 Å
Volume 176.3 Å³ per formula unit, formation energy -2533 kJ/mol

Ba2Cu3SmO7
Space group Pmmm (No. 47), 13 atoms in the conventional cell
Cell: a = 3.825 Å, b = 3.881 Å, c = 11.649 Å
Ba ×2 at 0.0000 0.5000 0.3183; neighbours 10 O at 2.74–2.97 Å
Sm ×1 at 0.0000 0.5000 0.0000; neighbours 8 O at 2.41–2.43 Å
Cu ×2 at 0.5000 0.0000 0.1481; neighbours 5 O at 1.93–2.25 Å
Cu ×1 at 0.5000 0.0000 0.5000; neighbours 4 O at 1.85–1.94 Å
O ×2 at 0.5000 0.0000 0.3415; neighbours 2 Cu at 1.85–2.25 Å, 4 Ba at 2.74 Å
O ×2 at 0.5000 0.5000 0.1252; neighbours 2 Cu at 1.96 Å, 2 Sm at 2.41 Å, 2 Ba at 2.95 Å
O ×2 at 0.0000 0.0000 0.1250; neighbours 2 Cu at 1.93 Å, 2 Sm at 2.43 Å, 2 Ba at 2.97 Å
O ×1 at 0.5000 0.5000 0.5000; neighbours 2 Cu at 1.94 Å, 4 Ba at 2.85 Å
Volume 172.9 Å³ per formula unit, formation energy -2617 kJ/mol